## Relaxed crystal structure (computed, ±0.7 kcal/mol per atom)

### LiAg2C2N2O2
Space group P1 (No. 1), 9 atoms in the conventional cell
Cell: a = 3.085 Å, b = 5.200 Å, c = 9.017 Å, α = 93.27 °, β = 99.52 °, γ = 99.37 °
Li ×1 at 0.1253 0.9851 0.7154; neighbours 1 O at 1.93 Å, 2 N at 2.04–2.09 Å
Ag ×1 at 0.4934 0.0290 0.4316; neighbours 1 N at 2.43 Å
Ag ×1 at 0.8468 0.0088 0.0372; neighbours 3 N at 2.24–2.41 Å, 1 O at 2.51 Å
C ×1 at 0.4662 0.5615 0.8098; neighbours 1 O at 1.19 Å, 1 N at 1.20 Å
C ×1 at 0.6215 0.4587 0.2114; neighbours 1 N at 1.20 Å, 1 O at 1.20 Å
N ×1 at 0.4438 0.2341 0.1947; neighbours 1 C at 1.20 Å, 3 Ag at 2.24–2.43 Å
N ×1 at 0.6279 0.7868 0.8098; neighbours 1 C at 1.20 Å, 2 Li at 2.04–2.09 Å, 1 Ag at 2.24 Å
O ×1 at 0.8116 0.6812 0.2313; neighbours 1 C at 1.20 Å, 1 Ag at 2.51 Å
O ×1 at 0.2957 0.3382 0.8088; neighbours 1 C at 1.19 Å, 1 Li at 1.93 Å
Volume 140.2 Å³ per formula unit, formation energy −69 kcal/mol